Relaxed crystal structure (computed, ±0.05 eV/atom)

### SrPd4B
Space group Pnma (No. 62), 24 atoms in the conventional cell
Cell: a = 6.036 Å, b = 5.490 Å, c = 11.813 Å
Sr ×4 at 0.1893 0.2500 0.3392; neighbours 15 Pd at 2.99–3.57 Å, 2 B at 3.29 Å, 2 Sr at 3.68 Å
B ×4 at 0.0994 0.2500 0.9474; neighbours 6 Pd at 2.06–2.18 Å, 2 Sr at 3.29 Å
Pd ×4 at 0.1149 0.2500 0.7656; neighbours 1 B at 2.15 Å, 8 Pd at 2.68–3.04 Å, 4 Sr at 3.11–3.53 Å
Pd ×4 at 0.4398 0.2500 0.9424; neighbours 1 B at 2.06 Å, 8 Pd at 2.68–3.15 Å, 3 Sr at 2.99–3.10 Å
Pd ×8 at 0.3356 0.0023 0.5863; neighbours 2 B at 2.13–2.18 Å, 7 Pd at 2.72–2.85 Å, 4 Sr at 3.30–3.57 Å
Volume 97.9 Å³ per formula unit, formation energy -0.513 eV/atom